Relaxed crystal structure (calculated, ±0.03 eV per atom)

Pb5Sb4S11
Space group P2_1/c (No. 14), 160 atoms in the conventional cell
Cell: a = 8.013 Å, b = 23.378 Å, c = 21.458 Å, β = 100.86 °
Sb ×4 at 0.0968 0.2679 0.4401
Sb ×4 at 0.6374 0.3784 0.0139
Sb ×4 at 0.3262 0.9374 0.9666
Sb ×4 at 0.1812 0.2844 0.6117
Sb ×4 at 0.2815 0.9584 0.7925
Sb ×4 at 0.3200 0.3952 0.3741
Sb ×4 at 0.7708 0.5341 0.2839
Sb ×4 at 0.3083 0.6903 0.3711
Pb ×4 at 0.9741 0.1606 0.6922
Pb ×4 at 0.8469 0.9301 0.9524
Pb ×4 at 0.5211 0.3225 0.7933
Pb ×4 at 0.4687 0.1613 0.6948
Pb ×4 at 0.0578 0.4996 0.8777
Pb ×4 at 0.2044 0.9045 0.1321
Pb ×4 at 0.3968 0.7660 0.0391
Pb ×4 at 0.5752 0.0001 0.3885
Pb ×4 at 0.0209 0.3257 0.7946
Pb ×4 at 0.8675 0.6342 0.9874
S ×4 at 0.1884 0.0848 0.6320
S ×4 at 0.1540 0.5550 0.0151
S ×4 at 0.8611 0.3653 0.4895
S ×4 at 0.2832 0.0877 0.3140
S ×4 at 0.6927 0.0929 0.6266
S ×4 at 0.7602 0.7476 0.2776
S ×4 at 0.5160 0.0277 0.7554
S ×4 at 0.6059 0.7185 0.9197
S ×4 at 0.9399 0.6728 0.6562
S ×4 at 0.0663 0.6250 0.3336
S ×4 at 0.0129 0.5294 0.7479
S ×4 at 0.6127 0.5607 0.0118
S ×4 at 0.2653 0.7505 0.2762
S ×4 at 0.8467 0.2075 0.4012
S ×4 at 0.5138 0.6246 0.3268
S ×4 at 0.1030 0.0138 0.9332
S ×4 at 0.4669 0.6747 0.6545
S ×4 at 0.4197 0.5194 0.5709
S ×4 at 0.6966 0.7037 0.0942
S ×4 at 0.7807 0.4174 0.8133
S ×4 at 0.0716 0.7227 0.9179
S ×4 at 0.3733 0.1388 0.9829
Volume 493.5 Å³ per formula unit, formation energy -8.33 eV per formula unit